Relaxed crystal structures (calculated, machine-learned potential, ±0.05 eV/atom)

### Ba3B2N4
Space group P2_12_12_1 (No. 19), 36 atoms in the conventional cell
Cell: a = 4.227 Å, b = 11.022 Å, c = 14.675 Å
Ba ×4; neighbours 7 N at 2.72–3.47 Å
Ba ×4; neighbours 7 N at 2.71–3.49 Å
Ba ×4; neighbours 6 N at 2.83–2.98 Å
B ×4; neighbours 2 N at 1.34–1.35 Å
B ×4; neighbours 2 N at 1.34 Å
N ×4; neighbours 1 B at 1.34 Å, 5 Ba at 2.76–3.49 Å
N ×4; neighbours 1 B at 1.34 Å, 5 Ba at 2.83–3.28 Å
N ×4; neighbours 1 B at 1.35 Å, 5 Ba at 2.71–3.21 Å
N ×4; neighbours 1 B at 1.34 Å, 5 Ba at 2.72–3.47 Å
Volume 170.9 Å³ per formula unit, formation energy -1.161 eV/atom

### Ba3B3N5
Space group P-1 (No. 2), 22 atoms in the conventional cell
Cell: a = 6.501 Å, b = 7.229 Å, c = 7.747 Å, α = 100.73 °, β = 101.08 °, γ = 91.59 °
Ba ×2; neighbours 8 N at 2.76–3.69 Å
Ba ×2; neighbours 7 N at 2.63–3.66 Å
Ba ×2; neighbours 8 N at 2.78–3.61 Å
B ×2; neighbours 3 N at 1.42–1.51 Å, 1 B at 1.91 Å
B ×2; neighbours 3 N at 1.41–1.55 Å, 1 B at 1.90 Å
B ×2; neighbours 3 N at 1.43–1.50 Å, 1 B at 1.90 Å
N ×2; neighbours 2 B at 1.50 Å, 4 Ba at 2.72–2.96 Å
N ×2; neighbours 2 B at 1.49–1.55 Å, 5 Ba at 2.80–3.29 Å
N ×2; neighbours 2 B at 1.49 Å, 4 Ba at 2.69–3.69 Å
N ×2; neighbours 1 B at 1.41 Å, 5 Ba at 2.63–3.23 Å
N ×2; neighbours 2 B at 1.42–1.43 Å, 5 Ba at 2.85–3.66 Å
Volume 175.1 Å³ per formula unit, formation energy -1.079 eV/atom

### Ba4Nd7BSi12N27
Space group P-6 (No. 174), 51 atoms in the conventional cell
Cell: a = 12.167 Å, c = 5.415 Å
Ba ×3; neighbours 10 N at 2.89–3.45 Å
Ba ×1; neighbours 12 N at 3.16–3.21 Å
Nd ×3; neighbours 8 N at 2.44–2.75 Å
Nd ×3; neighbours 9 N at 2.31–3.30 Å, 1 Si at 2.95 Å
Nd ×1; neighbours 12 N at 2.37–3.26 Å
Si ×3; neighbours 4 N at 1.70–1.75 Å, 1 Nd at 2.95 Å
Si ×3; neighbours 4 N at 1.69–1.72 Å
Si ×3; neighbours 4 N at 1.71–1.77 Å
Si ×3; neighbours 4 N at 1.69–1.76 Å
B ×1; neighbours 3 N at 1.46 Å
N ×3; neighbours 2 Si at 1.72 Å, 3 Nd at 2.76–3.26 Å, 1 Ba at 3.43 Å
N ×6; neighbours 2 Si at 1.71 Å, 2 Nd at 2.48–2.95 Å, 2 Ba at 3.05–3.21 Å
N ×3; neighbours 2 Si at 1.70–1.75 Å, 1 Nd at 2.42 Å, 2 Ba at 3.16 Å
N ×3; neighbours 1 B at 1.46 Å, 5 Nd at 2.31–3.08 Å
N ×3; neighbours 2 Si at 1.76–1.77 Å, 3 Nd at 2.37–2.75 Å, 1 Ba at 3.45 Å
N ×6; neighbours 2 Si at 1.69–1.72 Å, 2 Nd at 2.54 Å, 2 Ba at 3.05–3.14 Å
N ×3; neighbours 2 Si at 1.69 Å, 2 Ba at 2.89 Å, 1 Nd at 3.30 Å
Volume 694.2 Å³ per formula unit, formation energy -1.404 eV/atom

### Ba4Pr7BSi12N27
Space group P-6 (No. 174), 51 atoms in the conventional cell
Cell: a = 12.189 Å, c = 5.423 Å
Ba ×3; neighbours 10 N at 2.89–3.46 Å
Ba ×1; neighbours 12 N at 3.16–3.21 Å
Pr ×3; neighbours 8 N at 2.45–2.75 Å
Pr ×3; neighbours 9 N at 2.33–3.30 Å, 1 Si at 2.95 Å
Pr ×1; neighbours 12 N at 2.39–3.25 Å, 2 B at 2.71 Å
Si ×3; neighbours 4 N at 1.70–1.75 Å, 1 Pr at 2.95 Å
Si ×3; neighbours 4 N at 1.70–1.73 Å
Si ×3; neighbours 4 N at 1.71–1.77 Å
Si ×3; neighbours 4 N at 1.69–1.76 Å
B ×1; neighbours 3 N at 1.46 Å, 2 Pr at 2.71 Å
N ×3; neighbours 2 Si at 1.72 Å, 3 Pr at 2.77–3.25 Å, 1 Ba at 3.46 Å
N ×6; neighbours 2 Si at 1.71 Å, 2 Pr at 2.49–2.94 Å, 2 Ba at 3.07–3.21 Å
N ×3; neighbours 2 Si at 1.70–1.75 Å, 1 Pr at 2.42 Å, 2 Ba at 3.16 Å
N ×3; neighbours 1 B at 1.46 Å, 5 Pr at 2.33–3.08 Å
N ×3; neighbours 2 Si at 1.76–1.77 Å, 3 Pr at 2.39–2.75 Å, 1 Ba at 3.43 Å
N ×6; neighbours 2 Si at 1.69–1.73 Å, 2 Pr at 2.56 Å, 2 Ba at 3.05–3.14 Å
N ×3; neighbours 2 Si at 1.70 Å, 2 Ba at 2.89 Å, 1 Pr at 3.30 Å
Volume 697.8 Å³ per formula unit, formation energy -1.400 eV/atom